## Lowest-energy products of mixtures of solids, 0 K (calculated)

HoBr3 + FeBr3: no products of lower energy found
LuF3 + HF: no products of lower energy found
2 US3 + Ir2S3 = 2 IrS2 + U2S5   -7 ± 7 kcal/mol
4 SbBr3 + 3 Pa = 4 Sb + 3 PaBr4   -347 ± 9 kcal/mol
Ho2S3 + OsS2: no products of lower energy found
Gd2Te3 + NiTe: no products of lower energy found
2 Hg2F2 + 2 SbF5 = 2 HgF2 + SbF4 + Hg2SbF6   -12 ± 3 kcal/mol
NdF3 + SrF2: no products of lower energy found

* * *

HfF4 + IrF4: no products of lower energy found
TmCl3 + Hf: no products of lower energy found
P2O5 + 3 H2O → 2 H3PO4   -35 ± 12 kcal/mol
PrN + In: no products of lower energy found
Ho2O3 + Ru: no products of lower energy found
WCl4 + SbCl3: no products of lower energy found
HoBr3 + HBr: no products of lower energy found
AlF3 + 3 Li → Al + 3 LiF   -82 ± 3 kcal/mol

* * *

3 As2O5 + 10 In = 6 As + 5 In2O3   -1905 ± 60 kJ/mol
3 GeTe + 3 Cs2Te = Ge + 2 Cs3GeTe3   -247 ± 60 kJ/mol
Pr2S3 + Mo: no products of lower energy found
CCl3 + BaCl2: no products of lower energy found
HoN + Th: no products of lower energy found
DyBr3 + Pa: no products of lower energy found
Cr2S3 + 6 Na = 2 Cr + 3 Na2S   -672 ± 40 kJ/mol
ErF3 + Al: no products of lower energy found